## Crystal structures (computed, from a machine-learned potential, ±0.05 eV per atom)

### Mg2Cu3Ge
Space group Amm2 (No. 38), 24 atoms in the conventional cell
Cell: a = 8.141 Å, b = 5.178 Å, c = 8.548 Å
Mg ×4 at 0.7910 0.5000 0.8320
Mg ×4 at 0.6768 0.5000 0.1728
Cu ×2 at 0.0000 0.5000 0.3218
Cu ×4 at 0.5000 0.2541 0.9215
Cu ×2 at 0.5000 0.5000 0.6728
Cu ×4 at 0.7499 0.5000 0.5002
Ge ×4 at 0.0000 0.7470 0.0763
Volume 90.1 Å³ per formula unit, formation energy -0.70 eV per formula unit

### MgCuGe
Space group P4/nmm (No. 129), 6 atoms in the conventional cell, origin choice 2
Cell: a = 3.958 Å, c = 6.373 Å
Mg ×2 at 0.7500 0.2500 0.0000
Cu ×2 at 0.7500 0.7500 0.3006
Ge ×2 at 0.7500 0.7500 0.6785
Volume 49.9 Å³ per formula unit, formation energy 0.32 eV per formula unit

* * *

## Crystal structures (±3 kJ/mol per atom)

Mg3Cu2Ge3O12
Space group Ia-3d (No. 230), 160 atoms in the conventional cell
Cell: a = 11.777 Å
Mg ×24; neighbours 8 O at 2.23–2.32 Å
Cu ×16; neighbours 6 O at 1.95 Å
Ge ×24; neighbours 4 O at 1.75 Å
O ×96; neighbours 1 Ge at 1.75 Å, 1 Cu at 1.95 Å, 2 Mg at 2.23–2.32 Å
Volume 204.2 Å³ per formula unit, formation energy -3665 kJ/mol
Same arrangement of atoms: Nd3Tm2Ga3O12, Sr3Al2Ge3O12, Ca3Y2Si3O12, Mg3Ga2Ge3O12

MgCu3Ge4O12
Space group Im-3 (No. 204), 40 atoms in the conventional cell
Cell: a = 7.143 Å
Mg ×2; neighbours 12 O at 2.50 Å
Cu ×6; neighbours 4 O at 1.95 Å
Ge ×8; neighbours 6 O at 1.88 Å
O ×24; neighbours 2 Ge at 1.88 Å, 1 Cu at 1.95 Å, 1 Mg at 2.50 Å
Volume 182.2 Å³ per formula unit, formation energy -3261 kJ/mol
Same arrangement of atoms: Cu3LaFe4O12, MgCo4Cu3O12, Cu3LaMn4O12, Cu3PrFe4O12

MgCu2Ge2O6
Space group Pm (No. 6), 11 atoms in the conventional cell
Cell: a = 3.011 Å, b = 5.821 Å, c = 7.585 Å, β = 99.45 °
Mg ×1; neighbours 5 O at 2.01–2.08 Å
Cu ×2; neighbours 3 O at 1.89–2.12 Å
Ge ×1; neighbours 4 O at 1.70–1.84 Å
Ge ×1; neighbours 4 O at 1.75–1.77 Å
O ×1; neighbours 2 Ge at 1.84 Å, 1 Mg at 2.01 Å
O ×1; neighbours 2 Ge at 1.75 Å
O ×2; neighbours 1 Ge at 1.70 Å, 2 Cu at 1.89–2.12 Å
O ×2; neighbours 1 Ge at 1.77 Å, 1 Cu at 1.97 Å, 2 Mg at 2.06–2.08 Å
Volume 131.2 Å³ per formula unit, formation energy -1741 kJ/mol

MgCuGe2O6
Space group P-1 (No. 2), 20 atoms in the conventional cell
Cell: a = 5.097 Å, b = 6.454 Å, c = 6.792 Å, α = 86.80 °, β = 79.87 °, γ = 82.01 °
Mg ×2; neighbours 6 O at 1.96–2.33 Å
Cu ×2; neighbours 6 O at 1.95–2.37 Å
Ge ×2; neighbours 4 O at 1.69–1.81 Å
Ge ×2; neighbours 4 O at 1.71–1.78 Å
O ×2; neighbours 2 Ge at 1.78–1.81 Å, 1 Mg at 2.16 Å
O ×2; neighbours 2 Ge at 1.78 Å, 1 Mg at 2.33 Å
O ×2; neighbours 1 Ge at 1.71 Å, 1 Mg at 2.01 Å, 1 Cu at 2.01 Å
O ×2; neighbours 1 Ge at 1.69 Å, 1 Mg at 1.96 Å, 1 Cu at 2.17 Å
O ×2; neighbours 1 Ge at 1.73 Å, 2 Cu at 1.95–2.37 Å, 1 Mg at 2.04 Å
O ×2; neighbours 1 Ge at 1.76 Å, 2 Cu at 1.99–2.08 Å, 1 Mg at 2.18 Å
Volume 108.9 Å³ per formula unit, formation energy -1924 kJ/mol

MgCu4Ge2O8
Space group P1 (No. 1), 15 atoms in the conventional cell
Cell: a = 5.178 Å, b = 5.338 Å, c = 7.926 Å, α = 82.78 °, β = 79.79 °, γ = 66.84 °
Mg ×1; neighbours 5 O at 1.94–2.16 Å
Cu ×1; neighbours 4 O at 1.93–1.97 Å
Cu ×1; neighbours 2 O at 1.83 Å
Cu ×1; neighbours 4 O at 1.92–1.96 Å
Cu ×1; neighbours 3 O at 1.86–2.39 Å
Ge ×1; neighbours 4 O at 1.73–1.80 Å
Ge ×1; neighbours 4 O at 1.74 Å
O ×1; neighbours 1 Ge at 1.73 Å, 2 Cu at 1.83–1.96 Å
O ×1; neighbours 1 Ge at 1.75 Å, 2 Cu at 1.95–2.39 Å, 1 Mg at 2.16 Å
O ×1; neighbours 1 Ge at 1.80 Å, 2 Cu at 1.88–1.97 Å, 1 Mg at 2.08 Å
O ×1; neighbours 1 Ge at 1.75 Å, 2 Cu at 1.83–1.95 Å
O ×1; neighbours 1 Ge at 1.75 Å, 1 Cu at 1.92 Å, 1 Mg at 1.94 Å
O ×1; neighbours 1 Ge at 1.74 Å, 1 Cu at 1.94 Å, 1 Mg at 1.96 Å
O ×1; neighbours 1 Ge at 1.73 Å, 2 Cu at 1.86–1.93 Å
O ×1; neighbours 1 Ge at 1.75 Å, 1 Cu at 1.93 Å, 1 Mg at 2.04 Å
Volume 197.9 Å³ per formula unit, formation energy -2133 kJ/mol

MgCu2Ge2O6
Space group P1 (No. 1), 11 atoms in the conventional cell
Cell: a = 2.920 Å, b = 5.454 Å, c = 7.542 Å, α = 78.84 °, β = 87.85 °, γ = 87.96 °
Mg ×1; neighbours 4 O at 1.92–2.03 Å
Cu ×1; neighbours 3 O at 1.88–2.23 Å
Cu ×1; neighbours 2 O at 1.88 Å
Ge ×1; neighbours 6 O at 1.77–2.06 Å
Ge ×1; neighbours 6 O at 1.79–2.01 Å
O ×1; neighbours 2 Ge at 1.84 Å, 1 Cu at 1.88 Å
O ×1; neighbours 2 Ge at 1.89 Å, 1 Mg at 2.03 Å
O ×1; neighbours 1 Ge at 1.77 Å, 1 Mg at 1.93 Å, 2 Cu at 1.95–2.23 Å
O ×1; neighbours 1 Ge at 1.79 Å, 2 Mg at 1.92–1.94 Å
O ×1; neighbours 1 Cu at 1.88 Å, 3 Ge at 1.96–2.06 Å
O ×1; neighbours 1 Cu at 1.89 Å, 3 Ge at 1.94–2.01 Å
Volume 117.7 Å³ per formula unit, formation energy -1802 kJ/mol